Relaxed crystal structure (calculated, machine-learned potential, ±1.2 kcal/mol per atom)

HgPb3
Space group Cmmm (No. 65), 8 atoms in the conventional cell
Cell: a = 4.930 Å, b = 4.960 Å, c = 9.090 Å
Hg ×2 at 0.5000 0.0000 0.5000
Pb ×4 at 0.0000 0.0000 0.7362
Pb ×2 at 0.0000 0.5000 0.0000
Volume 111.1 Å³ per formula unit, formation energy 1 kcal/mol